Crystal structures (computed, ±0.03 eV/atom)

### CoNiLa2O6
Space group R-3 (No. 148), 30 atoms in the conventional cell
Cell: a = 5.463 Å, c = 13.026 Å
La ×6 at 0.6667 0.3333 0.0831; neighbours 12 O at 2.43–3.04 Å
Co ×3 at 0.6667 0.3333 0.8333; neighbours 6 O at 1.89 Å
Ni ×3 at 0.3333 0.6667 0.6667; neighbours 6 O at 1.99 Å
O ×18 at 0.4497 0.0107 0.7514; neighbours 1 Co at 1.89 Å, 1 Ni at 1.99 Å, 4 La at 2.43–3.04 Å
Volume 112.2 Å³ per formula unit, formation energy -2.520 eV/atom

### CoLaO3
Space group Pm-3m (No. 221), 5 atoms in the conventional cell
Cell: a = 3.788 Å
La ×1 at 0.0000 0.0000 0.0000; neighbours 12 O at 2.68 Å
Co ×1 at 0.5000 0.5000 0.5000; neighbours 6 O at 1.89 Å
O ×3 at 0.5000 0.0000 0.5000; neighbours 2 Co at 1.89 Å, 4 La at 2.68 Å
Volume 54.3 Å³ per formula unit, formation energy -2.515 eV/atom

### CoLa2O4
Space group I4/mmm (No. 139), 14 atoms in the conventional cell
Cell: a = 3.844 Å, c = 12.687 Å
La ×4 at 0.0000 0.0000 0.6368; neighbours 9 O at 2.33–2.77 Å
Co ×2 at 0.5000 0.5000 0.5000; neighbours 6 O at 1.92–2.28 Å
O ×4 at 0.5000 0.0000 0.0000; neighbours 2 Co at 1.92 Å, 4 La at 2.59 Å
O ×4 at 0.0000 0.0000 0.8206; neighbours 1 Co at 2.28 Å, 5 La at 2.33–2.77 Å
Volume 93.7 Å³ per formula unit, formation energy -2.984 eV/atom

### Co3LaO3
Space group P6/mmm (No. 191), 7 atoms in the conventional cell
Cell: a = 5.330 Å, c = 3.559 Å
La ×1 at 0.0000 0.0000 0.0000; neighbours 6 O at 2.66 Å
Co ×3 at 0.0000 0.5000 0.5000; neighbours 2 O at 1.78 Å
O ×3 at 0.0000 0.5000 0.0000; neighbours 2 Co at 1.78 Å, 2 La at 2.66 Å
Volume 87.5 Å³ per formula unit, formation energy -1.192 eV/atom